## Relaxed crystal structure (calculated, from a machine-learned potential, ±1.2 kcal/mol per atom)

TbH2
Space group Fm-3m (No. 225), 12 atoms in the conventional cell
Cell: a = 5.194 Å
Tb ×4; neighbours 8 H at 2.25 Å
H ×8; neighbours 4 Tb at 2.25 Å
Volume 35.0 Å³ per formula unit, formation energy -51 kcal/mol